Relaxed crystal structures (calculated, ±0.05 eV/atom)

### AsN3S4
Space group P2_1/c (No. 14), 32 atoms in the conventional cell
Cell: a = 5.192 Å, b = 14.844 Å, c = 9.511 Å, β = 115.74 °
As ×4 at 0.6682 0.2413 0.0308; neighbours 1 N at 1.86 Å, 2 S at 2.25–2.29 Å
S ×4 at 0.6858 0.6166 0.8072; neighbours 2 N at 1.64 Å, 1 S at 2.35 Å
S ×4 at 0.8189 0.5723 0.0663; neighbours 2 N at 1.65 Å, 1 S at 2.35 Å
S ×4 at 0.5839 0.1042 0.1140; neighbours 1 S at 2.10 Å, 1 As at 2.29 Å
S ×4 at 0.1123 0.8882 0.9757; neighbours 1 S at 2.10 Å, 1 As at 2.25 Å
N ×4 at 0.9327 0.2627 0.2355; neighbours 1 As at 1.86 Å
N ×4 at 0.5445 0.5528 0.8968; neighbours 2 S at 1.64 Å
N ×4 at 0.0408 0.3633 0.0237; neighbours 2 S at 1.65 Å
Volume 165.1 Å³ per formula unit, formation energy 0.938 eV/atom

### Sr3AsN
Space group Pm-3m (No. 221), 5 atoms in the conventional cell
Cell: a = 5.062 Å
Sr ×3 at 0.0000 0.5000 0.0000; neighbours 2 N at 2.53 Å, 4 As at 3.58 Å
As ×1 at 0.5000 0.5000 0.5000; neighbours 12 Sr at 3.58 Å
N ×1 at 0.0000 0.0000 0.0000; neighbours 6 Sr at 2.53 Å
Volume 129.7 Å³ per formula unit, formation energy -1.016 eV/atom

Relaxed crystal structures (±0.07 eV per atom)

### U2AsN2
Space group P-3m1 (No. 164), 5 atoms in the conventional cell
Cell: a = 3.822 Å, c = 6.704 Å
U ×2; neighbours 4 N at 2.27 Å, 3 As at 2.93 Å
As ×1; neighbours 6 U at 2.93 Å
N ×2; neighbours 4 U at 2.27 Å
Volume 84.8 Å³ per formula unit, formation energy -7.49 eV per formula unit

---

### V3AsN
Space group Cmcm (No. 63), 20 atoms in the conventional cell
Cell: a = 3.117 Å, b = 10.127 Å, c = 7.545 Å
V ×4; neighbours 2 N at 1.94 Å, 3 As at 2.54–3.05 Å, 8 V at 2.77–2.87 Å
V ×8; neighbours 2 N at 2.05 Å, 3 As at 2.55 Å, 5 V at 2.66–2.87 Å
As ×4; neighbours 9 V at 2.54–3.05 Å
N ×4; neighbours 6 V at 1.94–2.05 Å
Volume 59.5 Å³ per formula unit, formation energy -4.08 eV per formula unit

---

### Na3As7
Space group P2_1/c (No. 14), 80 atoms in the conventional cell
Cell: a = 15.410 Å, b = 10.837 Å, c = 14.123 Å, β = 115.74 °
Na ×4; neighbours 5 As at 2.93–3.28 Å, 1 Na at 3.89 Å
Na ×4; neighbours 6 As at 2.90–3.52 Å, 1 Na at 3.44 Å
Na ×4; neighbours 6 As at 2.96–3.41 Å
Na ×4; neighbours 6 As at 2.93–3.31 Å, 1 Na at 3.89 Å
Na ×4; neighbours 8 As at 2.91–3.46 Å, 2 Na at 3.44–3.52 Å
Na ×4; neighbours 8 As at 2.92–3.55 Å, 1 Na at 3.65 Å
As ×4; neighbours 2 As at 2.37–2.40 Å, 3 Na at 2.90–2.93 Å
As ×4; neighbours 2 As at 2.37–2.43 Å, 4 Na at 2.99–3.10 Å
As ×4; neighbours 3 As at 2.39–2.42 Å, 2 Na at 3.15–3.46 Å
As ×4; neighbours 3 As at 2.37–2.51 Å, 1 Na at 3.23 Å
As ×4; neighbours 3 As at 2.39–2.51 Å, 3 Na at 3.28–3.43 Å
As ×4; neighbours 3 As at 2.37–2.50 Å, 2 Na at 3.04–3.40 Å
As ×4; neighbours 2 As at 2.37–2.39 Å, 3 Na at 2.91–2.96 Å
As ×4; neighbours 2 As at 2.39–2.42 Å, 4 Na at 3.02–3.19 Å
As ×4; neighbours 2 As at 2.37–2.42 Å, 4 Na at 2.95–3.15 Å
As ×4; neighbours 2 As at 2.37–2.42 Å, 3 Na at 2.96–3.23 Å
As ×4; neighbours 3 As at 2.37–2.49 Å, 2 Na at 3.02–3.55 Å
As ×4; neighbours 3 As at 2.37–2.51 Å, 3 Na at 3.13–3.54 Å
As ×4; neighbours 3 As at 2.37–2.51 Å, 2 Na at 3.09–3.41 Å
As ×4; neighbours 3 As at 2.40–2.43 Å, 3 Na at 3.23–3.52 Å
Volume 265.5 Å³ per formula unit, formation energy -3.03 eV per formula unit

---

### Na3As
Space group P6_3cm (No. 185), 24 atoms in the conventional cell
Cell: a = 8.722 Å, c = 8.940 Å
Na ×2; neighbours 3 As at 2.91 Å, 9 Na at 3.23–3.69 Å
Na ×4; neighbours 3 As at 2.93 Å, 9 Na at 3.28–3.93 Å
Na ×6; neighbours 4 As at 2.97–3.55 Å, 8 Na at 3.07–3.69 Å
Na ×6; neighbours 4 As at 2.97–3.38 Å, 9 Na at 3.07–3.93 Å
As ×6; neighbours 11 Na at 2.91–3.55 Å
Volume 98.1 Å³ per formula unit, formation energy -2.07 eV per formula unit

---

### Na3As
Space group P6_3/mmc (No. 194), 8 atoms in the conventional cell
Cell: a = 5.027 Å, c = 8.958 Å
Na ×4; neighbours 4 As at 2.96–3.28 Å, 10 Na at 3.04–4.15 Å
Na ×2; neighbours 3 As at 2.90 Å, 12 Na at 3.28–4.15 Å
As ×2; neighbours 11 Na at 2.90–3.28 Å
Volume 98.0 Å³ per formula unit, formation energy -2.07 eV per formula unit

---

### NaAs2
Space group Fd-3m (No. 227), 24 atoms in the conventional cell
Cell: a = 7.995 Å
Na ×8; neighbours 12 As at 3.31 Å, 4 Na at 3.46 Å
As ×16; neighbours 6 As at 2.83 Å, 6 Na at 3.31 Å
Volume 63.9 Å³ per formula unit, formation energy -0.34 eV per formula unit

---

### NaAs
Space group P2_12_12_1 (No. 19), 16 atoms in the conventional cell
Cell: a = 5.868 Å, b = 6.195 Å, c = 10.408 Å
Na ×4; neighbours 5 As at 2.92–3.05 Å, 8 Na at 3.32–4.12 Å
Na ×4; neighbours 6 As at 2.96–3.16 Å, 8 Na at 3.32–4.12 Å
As ×4; neighbours 2 As at 2.46–2.49 Å, 6 Na at 2.92–3.10 Å
As ×4; neighbours 2 As at 2.46–2.49 Å, 5 Na at 3.04–3.16 Å
Volume 47.3 Å³ per formula unit, formation energy -0.91 eV per formula unit

---

### Na3As
Space group Fm-3m (No. 225), 16 atoms in the conventional cell
Cell: a = 7.060 Å
Na ×8; neighbours 10 Na at 3.06–3.53 Å, 4 As at 3.06 Å
Na ×4; neighbours 8 Na at 3.06 Å, 6 As at 3.53 Å
As ×4; neighbours 14 Na at 3.06–3.53 Å
Volume 88.0 Å³ per formula unit, formation energy -1.90 eV per formula unit